# Relaxed crystal structures (calculated, from a machine-learned potential, ±0.05 eV per atom)

Li2CuPb2B4O10
Space group C2/c (No. 15), 76 atoms in the conventional cell
Cell: a = 16.750 Å, b = 4.776 Å, c = 13.852 Å, β = 125.34 °
Li ×8 at 0.1853 0.3110 0.1351; neighbours 4 O at 1.86–2.14 Å
Cu ×4 at 0.2500 0.2500 0.0000; neighbours 4 O at 1.92–1.95 Å
B ×8 at 0.6528 0.6897 0.3190; neighbours 3 O at 1.35–1.41 Å
B ×8 at 0.6255 0.7105 0.4793; neighbours 3 O at 1.34–1.41 Å
Pb ×8 at 0.5322 0.1805 0.1385; neighbours 6 O at 2.20–3.07 Å
O ×8 at 0.1266 0.3097 0.2155; neighbours 1 B at 1.36 Å, 1 Li at 1.86 Å, 1 Pb at 2.20 Å
O ×8 at 0.2953 0.4492 0.1438; neighbours 1 B at 1.35 Å, 1 Li at 1.89 Å, 1 Cu at 1.92 Å, 1 Pb at 3.00 Å
O ×8 at 0.1672 0.0352 0.0293; neighbours 1 B at 1.34 Å, 1 Li at 1.86 Å, 1 Cu at 1.95 Å, 1 Pb at 3.07 Å
O ×8 at 0.6180 0.8182 0.3798; neighbours 2 B at 1.41 Å, 1 Pb at 2.94 Å
O ×8 at 0.0813 0.6193 0.0162; neighbours 1 B at 1.38 Å, 1 Li at 2.14 Å, 2 Pb at 2.29–2.35 Å
Volume 226.0 Å³ per formula unit, formation energy -41.42 eV per formula unit

Mg14ZrCo
Space group P-6m2 (No. 187), 16 atoms in the conventional cell
Cell: a = 6.311 Å, c = 9.932 Å
Mg ×3 at 0.6777 0.8388 0.0000; neighbours 10 Mg at 3.03–3.26 Å, 2 Zr at 3.16 Å
Mg ×3 at 0.6615 0.8308 0.5000; neighbours 10 Mg at 3.04–3.20 Å, 2 Co at 3.16 Å
Mg ×6 at 0.8258 0.1742 0.2597; neighbours 1 Co at 2.95 Å, 10 Mg at 3.01–3.30 Å, 1 Zr at 3.11 Å
Mg ×2 at 0.3333 0.6667 0.2395; neighbours 12 Mg at 3.03–3.16 Å
Zr ×1 at 0.6667 0.3333 0.0000; neighbours 12 Mg at 3.11–3.16 Å
Co ×1 at 0.6667 0.3333 0.5000; neighbours 12 Mg at 2.95–3.16 Å
Volume 342.6 Å³ per formula unit, formation energy 1.31 eV per formula unit

Ba2MgHoSbO6
Space group P1 (No. 1), 11 atoms in the conventional cell
Cell: a = 5.915 Å, b = 5.971 Å, c = 6.881 Å, α = 66.28 °, β = 65.83 °, γ = 61.58 °
Ba ×1 at 0.2113 0.1496 0.3827; neighbours 7 O at 2.51–3.32 Å
Ba ×1 at 0.8237 0.7102 0.7567; neighbours 8 O at 2.71–3.24 Å
Ho ×1 at 0.0205 0.9907 0.0007; neighbours 6 O at 2.15–2.48 Å
Mg ×1 at 0.4656 0.3907 0.8594; neighbours 4 O at 1.92–2.09 Å
Sb ×1 at 0.5347 0.5172 0.3359; neighbours 3 O at 1.93–1.97 Å
O ×1 at 0.1790 0.2684 0.9612; neighbours 1 Mg at 1.92 Å, 1 Ho at 2.15 Å, 2 Ba at 2.74–2.76 Å
O ×1 at 0.1625 0.7466 0.3318; neighbours 1 Sb at 1.97 Å, 1 Ho at 2.40 Å, 3 Ba at 2.72–3.32 Å
O ×1 at 0.8335 0.1998 0.7282; neighbours 1 Mg at 1.93 Å, 1 Ho at 2.19 Å, 3 Ba at 2.51–3.10 Å
O ×1 at 0.5976 0.3505 0.1152; neighbours 1 Sb at 1.96 Å, 1 Mg at 2.09 Å, 1 Ho at 2.48 Å, 2 Ba at 2.73–2.87 Å
O ×1 at 0.7028 0.7720 0.1654; neighbours 1 Sb at 1.93 Å, 1 Ho at 2.43 Å, 2 Ba at 2.74–2.95 Å
O ×1 at 0.3386 0.7740 0.7558; neighbours 1 Mg at 1.95 Å, 1 Ho at 2.21 Å, 3 Ba at 2.71–3.24 Å
Volume 188.4 Å³ per formula unit, formation energy -31.08 eV per formula unit

K8Cu9S8Cl2O36
Space group P1 (No. 1), 63 atoms in the conventional cell
Cell: a = 9.797 Å, b = 9.805 Å, c = 9.810 Å, α = 75.64 °, β = 75.53 °, γ = 88.43 °
K: neighbours 8 to 9 O at 2.66–3.54 Å, 1 Cl at 3.02–3.11 Å
Cu: neighbours 4 to 5 O at 1.89–2.44 Å, 0 to 2 Cl at 2.21 Å
S: neighbours 4 O at 1.44–1.50 Å
Cl: neighbours 1 Cu at 2.21 Å, 4 K at 3.02–3.11 Å
O: neighbours 0 to 1 S at 1.44–1.50 Å, 0 to 4 Cu at 1.89–2.44 Å, 0 to 3 K at 2.66–3.54 Å
Volume 883.4 Å³ per formula unit, formation energy -102.30 eV per formula unit

* * *

# Relaxed crystal structure (±3 kJ/mol per atom)

### LiCoPO4
Space group Cc (No. 9), 28 atoms in the conventional cell
Cell: a = 5.040 Å, b = 8.779 Å, c = 9.189 Å, β = 90.93 °
Li ×4; neighbours 3 O at 1.84–1.86 Å
Co ×4; neighbours 4 O at 1.90–1.99 Å
P ×4; neighbours 4 O at 1.51–1.54 Å
O ×4; neighbours 1 P at 1.54 Å, 1 Li at 1.86 Å, 1 Co at 1.97 Å
O ×4; neighbours 1 P at 1.51 Å, 1 Co at 1.90 Å
O ×4; neighbours 1 P at 1.54 Å, 1 Li at 1.86 Å, 1 Co at 1.98 Å
O ×4; neighbours 1 P at 1.54 Å, 1 Li at 1.84 Å, 1 Co at 1.99 Å
Volume 101.6 Å³ per formula unit, formation energy -1512 kJ/mol